# Relaxed crystal structure (calculated, ±1.2 kcal/mol per atom)

CsAl
Space group P2_1/c (No. 14), 8 atoms in the conventional cell
Cell: a = 4.712 Å, b = 7.017 Å, c = 11.166 Å, β = 90.16 °
Cs ×4 at 0.2495 0.4473 0.6724
Al ×4 at 0.2494 0.5541 0.0168
Volume 92.3 Å³ per formula unit, formation energy 8 kcal/mol

# Relaxed crystal structures (±0.07 eV/atom)

### KUH3SO8
Space group P2_1/c (No. 14), 56 atoms in the conventional cell
Cell: a = 8.023 Å, b = 7.832 Å, c = 11.284 Å, β = 107.53 °
K ×4 at 0.4369 0.5363 0.7020; neighbours 10 O at 2.69–3.19 Å
U ×4 at 0.9232 0.3962 0.7028; neighbours 7 O at 1.78–2.49 Å
H ×4 at 0.6442 0.1932 0.4874; neighbours 1 O at 0.98 Å
H ×4 at 0.8308 0.1126 0.5225; neighbours 1 O at 0.97 Å
H ×4 at 0.1674 0.1630 0.6541; neighbours 1 O at 0.98 Å
S ×4 at 0.7013 0.7633 0.5375; neighbours 4 O at 1.46–1.49 Å
O ×4 at 0.7184 0.5747 0.5577; neighbours 1 S at 1.49 Å, 1 U at 2.39 Å, 2 K at 2.95–3.17 Å
O ×4 at 0.0737 0.1437 0.6912; neighbours 1 H at 0.98 Å, 2 U at 2.27–2.34 Å
O ×4 at 0.6459 0.7955 0.4038; neighbours 1 S at 1.46 Å, 2 K at 2.73–2.85 Å
O ×4 at 0.7469 0.3244 0.7565; neighbours 1 U at 1.79 Å, 2 K at 2.81–2.90 Å
O ×4 at 0.0908 0.4874 0.6495; neighbours 1 U at 1.78 Å, 1 K at 2.69 Å
O ×4 at 0.8735 0.8465 0.5929; neighbours 1 S at 1.48 Å, 1 U at 2.42 Å
O ×4 at 0.5744 0.8269 0.5968; neighbours 1 S at 1.46 Å, 2 K at 2.82–2.93 Å
O ×4 at 0.7692 0.2193 0.5196; neighbours 2 H at 0.97 Å, 1 U at 2.49 Å, 1 K at 3.19 Å
Volume 169.0 Å³ per formula unit, formation energy -2.081 eV/atom

### LiVOF4
Space group P1 (No. 1), 14 atoms in the conventional cell
Cell: a = 5.241 Å, b = 5.245 Å, c = 7.616 Å, α = 105.01 °, β = 108.89 °, γ = 98.51 °
Li ×1 at 0.4083 0.1496 0.7436; neighbours 4 F at 1.84–1.87 Å
Li ×1 at 0.5951 0.8372 0.2466; neighbours 4 F at 1.84–1.87 Å
V ×1 at 0.0218 0.0654 0.0422; neighbours 2 O at 1.57–2.65 Å, 4 F at 1.81 Å
V ×1 at 0.9778 0.5201 0.5429; neighbours 2 O at 1.57–2.65 Å, 4 F at 1.81 Å
O ×1 at 0.0888 0.3200 0.2270; neighbours 2 V at 1.57–2.65 Å
O ×1 at 0.9127 0.6362 0.7305; neighbours 2 V at 1.57–2.65 Å
F ×1 at 0.2819 0.1643 0.9470; neighbours 1 V at 1.81 Å, 1 Li at 1.86 Å
F ×1 at 0.7848 0.1657 0.4490; neighbours 1 V at 1.81 Å, 1 Li at 1.86 Å
F ×1 at 0.7757 0.1449 0.8474; neighbours 1 V at 1.81 Å, 1 Li at 1.84 Å
F ×1 at 0.2897 0.4083 0.6375; neighbours 1 V at 1.81 Å, 1 Li at 1.84 Å
F ×1 at 0.7002 0.5727 0.3510; neighbours 1 V at 1.81 Å, 1 Li at 1.84 Å
F ×1 at 0.2319 0.8538 0.1414; neighbours 1 V at 1.81 Å, 1 Li at 1.84 Å
F ×1 at 0.2029 0.8187 0.5461; neighbours 1 V at 1.81 Å, 1 Li at 1.87 Å
F ×1 at 0.7285 0.8430 0.0478; neighbours 1 V at 1.81 Å, 1 Li at 1.87 Å
Volume 92.5 Å³ per formula unit, formation energy -2.855 eV/atom

### BaNb3NO7
Space group Cm (No. 8), 48 atoms in the conventional cell
Cell: a = 20.653 Å, b = 3.851 Å, c = 8.928 Å, β = 90.39 °
Ba ×2 at 0.0176 0.0000 0.2367; neighbours 6 O at 2.71–2.78 Å, 3 N at 3.54–3.63 Å
Ba ×2 at 0.4911 0.5000 0.7518; neighbours 4 O at 2.71–2.76 Å, 2 N at 2.72 Å
Nb ×2 at 0.3787 0.0000 0.0541; neighbours 3 N at 1.77–2.05 Å, 3 O at 2.09–2.66 Å
Nb ×2 at 0.2745 0.5000 0.2270; neighbours 5 O at 1.81–2.33 Å, 1 N at 1.95 Å
Nb ×2 at 0.3728 0.0000 0.4426; neighbours 6 O at 1.78–2.31 Å
Nb ×2 at 0.1423 0.5000 0.5397; neighbours 6 O at 1.80–2.38 Å
Nb ×2 at 0.2447 0.0000 0.7478; neighbours 6 O at 1.78–2.29 Å
Nb ×2 at 0.1374 0.5000 0.9320; neighbours 6 O at 1.78–2.34 Å
N ×2 at 0.3514 0.5000 0.1009; neighbours 3 Nb at 1.95–2.05 Å, 1 Ba at 3.63 Å
N ×2 at 0.4491 0.0000 0.9429; neighbours 1 Nb at 1.77 Å, 4 Ba at 2.72–3.54 Å
O ×2 at 0.0764 0.5000 0.0722; neighbours 1 Nb at 1.78 Å, 2 Ba at 2.71 Å
O ×2 at 0.2133 0.5000 0.0812; neighbours 2 Nb at 1.81–2.05 Å
O ×2 at 0.2896 0.0000 0.2682; neighbours 4 Nb at 1.98–2.66 Å
O ×2 at 0.4261 0.0000 0.2658; neighbours 2 Nb at 1.93–2.12 Å, 2 Ba at 2.71 Å
O ×2 at 0.2070 0.5000 0.4024; neighbours 2 Nb at 1.82–2.10 Å
O ×2 at 0.3523 0.5000 0.4168; neighbours 3 Nb at 1.98–2.33 Å
O ×2 at 0.0694 0.5000 0.4270; neighbours 1 Nb at 1.80 Å, 2 Ba at 2.78 Å
O ×2 at 0.4359 0.0000 0.5797; neighbours 1 Nb at 1.78 Å, 2 Ba at 2.71 Å
O ×2 at 0.1552 0.0000 0.5945; neighbours 3 Nb at 2.00–2.29 Å
O ×2 at 0.2961 0.0000 0.5863; neighbours 2 Nb at 1.80–2.04 Å
O ×2 at 0.2163 0.5000 0.7451; neighbours 4 Nb at 2.01–2.38 Å
O ×2 at 0.0866 0.5000 0.7530; neighbours 2 Nb at 1.91–2.23 Å, 2 Ba at 2.76 Å
O ×2 at 0.3041 0.0000 0.8939; neighbours 2 Nb at 1.78–2.09 Å
O ×2 at 0.1604 0.0000 0.9062; neighbours 3 Nb at 2.00–2.25 Å
Volume 177.5 Å³ per formula unit, formation energy -2.681 eV/atom